# Relaxed crystal structures (calculated, machine-learned potential, ±1.2 kcal/mol per atom)

Ni3Hg
Space group P6_3/mmc (No. 194), 8 atoms in the conventional cell
Cell: a = 5.282 Å, c = 4.237 Å
Ni ×6 at 0.3145 0.1572 0.7500
Hg ×2 at 0.6667 0.3333 0.2500
Volume 51.2 Å³ per formula unit, formation energy 7 kcal/mol

NiHg
Space group Pm-3m (No. 221), 2 atoms in the conventional cell
Cell: a = 3.096 Å
Ni ×1 at 0.0000 0.0000 0.0000
Hg ×1 at 0.5000 0.5000 0.5000
Volume 29.7 Å³ per formula unit, formation energy 0 kcal/mol

Ni3Hg
Space group Pm-3m (No. 221), 4 atoms in the conventional cell
Cell: a = 3.710 Å
Ni ×3 at 0.0000 0.5000 0.5000
Hg ×1 at 0.0000 0.0000 0.0000
Volume 51.1 Å³ per formula unit, formation energy 8 kcal/mol

NiHgO2
Space group R-3m (No. 166), 12 atoms in the conventional cell
Cell: a = 3.144 Å, c = 17.857 Å
Ni ×3 at 0.6667 0.3333 0.8333
Hg ×3 at 0.0000 0.0000 0.0000
O ×6 at 0.3333 0.6667 0.7773
Volume 51.0 Å³ per formula unit, formation energy −77 kcal/mol

# Relaxed crystal structure (±0.7 kcal/mol per atom)

HgO
Space group P3_121 (No. 152), 6 atoms in the conventional cell
Cell: a = 3.569 Å, c = 8.663 Å
Hg ×3 at 0.2431 0.2431 0.5000; neighbours 2 O at 2.03 Å
O ×3 at 0.5374 0.5374 0.0000; neighbours 2 Hg at 2.03 Å
Volume 31.8 Å³ per formula unit, formation energy -21 kcal/mol